## Relaxed crystal structures (calculated, from a machine-learned potential, ±0.05 eV per atom)

LiIr3
Space group Imm2 (No. 44), 8 atoms in the conventional cell
Cell: a = 2.672 Å, b = 8.649 Å, c = 4.652 Å
Li ×2 at 0.0000 0.5000 0.9826; neighbours 10 Ir at 2.58–2.74 Å, 2 Li at 2.67 Å
Ir ×4 at 0.0000 0.7417 0.3079; neighbours 3 Li at 2.58–2.73 Å, 9 Ir at 2.63–2.69 Å
Ir ×2 at 0.5000 0.5000 0.4974; neighbours 4 Li at 2.62–2.74 Å, 8 Ir at 2.63–2.67 Å
Volume 53.7 Å³ per formula unit, formation energy -0.38 eV per formula unit

LiLu2Ir
Space group Fm-3m (No. 225), 16 atoms in the conventional cell
Cell: a = 6.753 Å
Li ×4 at 0.5000 0.5000 0.5000; neighbours 8 Lu at 2.92 Å
Lu ×8 at 0.2500 0.2500 0.7500; neighbours 4 Li at 2.92 Å, 4 Ir at 2.92 Å, 6 Lu at 3.38 Å
Ir ×4 at 0.0000 0.0000 0.0000; neighbours 8 Lu at 2.92 Å
Volume 77.0 Å³ per formula unit, formation energy -2.45 eV per formula unit
Same arrangement of atoms: Lu2OsZn, Y2AgCd, Pr2HgTl, Eu2ZnIn

LiMg2Ir
Space group Cm (No. 8), 8 atoms in the conventional cell
Cell: a = 9.645 Å, b = 3.117 Å, c = 4.493 Å, β = 109.24 °
Li ×2 at 0.7718 0.0000 0.2498; neighbours 3 Ir at 2.60–3.31 Å, 7 Mg at 2.67–2.89 Å, 2 Li at 3.12 Å
Mg ×2 at 0.0053 0.0000 0.0297; neighbours 4 Ir at 2.72–2.75 Å, 3 Li at 2.74–2.89 Å, 6 Mg at 3.01–3.12 Å
Mg ×2 at 0.7298 0.5000 0.6959; neighbours 3 Ir at 2.66–2.89 Å, 4 Li at 2.67–2.85 Å, 6 Mg at 3.01–3.12 Å
Ir ×2 at 0.9932 0.5000 0.5247; neighbours 3 Li at 2.60–3.31 Å, 7 Mg at 2.66–2.89 Å, 2 Ir at 3.12 Å
Volume 63.8 Å³ per formula unit, formation energy -0.63 eV per formula unit

Li2MgIr
Space group P-43m (No. 215), 16 atoms in the conventional cell
Cell: a = 6.151 Å
Li ×1 at 0.0000 0.0000 0.0000; neighbours 10 Li at 2.47–3.08 Å, 4 Ir at 2.65 Å
Li ×3 at 0.0000 0.0000 0.5000; neighbours 6 Li at 2.60–3.08 Å, 4 Ir at 2.66 Å, 4 Mg at 3.08 Å
Li ×4 at 0.2315 0.2315 0.7685; neighbours 4 Li at 2.47–2.60 Å, 4 Mg at 2.74–2.86 Å, 6 Ir at 2.96–3.20 Å
Mg ×1 at 0.5000 0.5000 0.5000; neighbours 4 Ir at 2.68 Å, 4 Li at 2.86 Å, 6 Mg at 3.08 Å
Mg ×3 at 0.5000 0.5000 0.0000; neighbours 4 Ir at 2.67 Å, 8 Li at 2.74–3.08 Å, 2 Mg at 3.08 Å
Ir ×4 at 0.7511 0.7511 0.2489; neighbours 10 Li at 2.65–3.20 Å, 4 Mg at 2.67 Å
Volume 58.2 Å³ per formula unit, formation energy -0.21 eV per formula unit

LiIr2N3
Space group Cmc2_1 (No. 36), 24 atoms in the conventional cell
Cell: a = 9.750 Å, b = 5.824 Å, c = 4.936 Å
Li ×4 at 0.5000 0.1658 0.9808; neighbours 4 N at 1.96–2.33 Å
Ir ×8 at 0.1369 0.1267 0.0034; neighbours 4 N at 1.89–2.07 Å
N ×8 at 0.2079 0.1651 0.3569; neighbours 3 Ir at 1.89–2.07 Å, 1 Li at 2.33 Å
N ×4 at 0.5000 0.1604 0.3865; neighbours 2 Ir at 1.91 Å, 2 Li at 1.96–2.00 Å
Volume 70.1 Å³ per formula unit, formation energy 3.64 eV per formula unit

LiIrN2
Space group I-42d (No. 122), 16 atoms in the conventional cell
Cell: a = 4.572 Å, c = 9.141 Å
Li ×4 at 0.0000 0.5000 0.2500; neighbours 4 N at 2.07 Å
Ir ×4 at 0.5000 0.0000 0.2500; neighbours 4 N at 1.90 Å
N ×8 at 0.2818 0.7500 0.1250; neighbours 2 Ir at 1.90 Å, 2 Li at 2.07 Å
Volume 47.8 Å³ per formula unit, formation energy 1.72 eV per formula unit
Same arrangement of atoms: MgSnAs2, CuInTe2, AlFeN2, MnAlN2

LiIrN2
Space group Pbca (No. 61), 64 atoms in the conventional cell
Cell: a = 5.112 Å, b = 10.411 Å, c = 14.618 Å
Li ×8 at 0.8342 0.9852 0.4348; neighbours 4 N at 2.01–2.14 Å
Li ×8 at 0.7219 0.2932 0.3010; neighbours 4 N at 2.02–2.33 Å
Ir ×8 at 0.3979 0.0245 0.2993; neighbours 4 N at 1.85–1.97 Å
Ir ×8 at 0.2198 0.2695 0.4313; neighbours 4 N at 1.86–1.93 Å
N ×8 at 0.4648 0.3404 0.5111; neighbours 2 Ir at 1.86–1.93 Å, 2 Li at 2.09–2.14 Å
N ×8 at 0.9835 0.3961 0.3834; neighbours 2 Ir at 1.91 Å, 2 Li at 2.02–2.09 Å
N ×8 at 0.3778 0.2035 0.3237; neighbours 2 Ir at 1.90 Å, 2 Li at 2.02–2.20 Å
N ×8 at 0.9750 0.4806 0.1850; neighbours 2 Ir at 1.85–1.97 Å, 2 Li at 2.01–2.33 Å
Volume 48.6 Å³ per formula unit, formation energy 1.92 eV per formula unit

LiNbIr2
Space group Fm-3m (No. 225), 16 atoms in the conventional cell
Cell: a = 6.096 Å
Li ×4 at 0.5000 0.0000 0.5000; neighbours 8 Ir at 2.64 Å, 6 Nb at 3.05 Å
Nb ×4 at 0.5000 0.5000 0.5000; neighbours 8 Ir at 2.64 Å, 6 Li at 3.05 Å
Ir ×8 at 0.2500 0.7500 0.2500; neighbours 4 Li at 2.64 Å, 4 Nb at 2.64 Å, 6 Ir at 3.05 Å
Volume 56.6 Å³ per formula unit, formation energy -1.76 eV per formula unit
Same arrangement of atoms: BeVFe2, YbCd2In, TaOs2Zn, Pd2AuIn

## Relaxed crystal structures (±1.5 kcal/mol per atom)

### LiNd2Ir
Space group Fm-3m (No. 225), 16 atoms in the conventional cell
Cell: a = 7.079 Å
Li ×4; neighbours 8 Nd at 3.07 Å
Nd ×8; neighbours 4 Ir at 3.07 Å, 4 Li at 3.07 Å, 18 Nd at 3.54–5.01 Å
Ir ×4; neighbours 8 Nd at 3.07 Å
Volume 88.7 Å³ per formula unit, formation energy -37 kcal/mol

### LiNpIr2
Space group Fm-3m (No. 225), 16 atoms in the conventional cell
Cell: a = 6.399 Å
Li ×4; neighbours 8 Ir at 2.77 Å, 6 Np at 3.20 Å
Np ×4; neighbours 8 Ir at 2.77 Å, 6 Li at 3.20 Å, 12 Np at 4.52 Å
Ir ×8; neighbours 4 Li at 2.77 Å, 4 Np at 2.77 Å, 6 Ir at 3.20 Å
Volume 65.5 Å³ per formula unit, formation energy -23 kcal/mol